Relaxed crystal structures (computed, ±5 kJ/mol per atom)

### MgBiF5
Space group C2/c (No. 15), 28 atoms in the conventional cell
Cell: a = 8.998 Å, b = 6.596 Å, c = 7.621 Å, β = 114.44 °
Mg ×4 at 0.5000 0.0000 0.0000; neighbours 6 F at 1.94–2.02 Å
Bi ×4 at 0.5000 0.5520 0.7500; neighbours 7 F at 2.19–2.45 Å
F ×8 at 0.4958 0.6987 0.4523; neighbours 1 Mg at 2.02 Å, 2 Bi at 2.27–2.45 Å
F ×8 at 0.2634 0.0063 0.3847; neighbours 1 Mg at 1.94 Å, 1 Bi at 2.19 Å
F ×4 at 0.5000 0.0834 0.2500; neighbours 2 Mg at 1.98 Å, 1 Bi at 2.40 Å
Volume 103.0 Å³ per formula unit, formation energy -1992 kJ/mol

### Li9Co5Mn2O16
Space group Pm (No. 6), 32 atoms in the conventional cell
Cell: a = 5.708 Å, b = 2.806 Å, c = 16.057 Å, β = 91.05 °
Li ×1 at 0.7482 0.0000 0.1283; neighbours 6 O at 1.94–2.14 Å
Li ×1 at 0.2479 0.0000 0.3823; neighbours 6 O at 1.99–2.26 Å
Li ×1 at 0.7491 0.0000 0.6208; neighbours 6 O at 1.92–2.17 Å
Li ×1 at 0.9918 0.5000 0.2671; neighbours 6 O at 1.91–2.42 Å
Li ×1 at 0.5134 0.5000 0.4940; neighbours 6 O at 2.05–2.22 Å
Li ×1 at 0.9987 0.5000 0.7440; neighbours 6 O at 1.98–2.17 Å
Li ×1 at 0.2543 0.0000 0.8680; neighbours 6 O at 1.98–2.16 Å
Li ×1 at 0.5006 0.5000 0.9995; neighbours 6 O at 2.06–2.09 Å
Li ×1 at 0.7501 0.0000 0.3799; neighbours 6 O at 1.96–2.11 Å
Mn ×1 at 0.0009 0.5000 0.9984; neighbours 6 O at 1.90–1.94 Å, 2 Mn at 2.81 Å
Mn ×1 at 0.5009 0.5000 0.2553; neighbours 6 O at 1.75–2.05 Å, 2 Mn at 2.81 Å
Co ×1 at 0.9978 0.5000 0.4984; neighbours 6 O at 1.81–1.97 Å
Co ×1 at 0.5010 0.5000 0.7491; neighbours 6 O at 1.89–1.94 Å
Co ×1 at 0.2511 0.0000 0.6249; neighbours 6 O at 1.89–1.93 Å
Co ×1 at 0.7494 0.0000 0.8734; neighbours 6 O at 1.89–1.95 Å
Co ×1 at 0.2504 0.0000 0.1238; neighbours 6 O at 1.89–1.96 Å
O ×1 at 0.7666 0.0000 0.9951; neighbours 2 Mn at 1.94 Å, 1 Co at 1.95 Å, 3 Li at 2.07–2.14 Å
O ×1 at 0.2652 0.0000 0.2417; neighbours 1 Co at 1.89 Å, 2 Mn at 1.95 Å, 3 Li at 2.14–2.26 Å
O ×1 at 0.7744 0.0000 0.5018; neighbours 2 Co at 1.90 Å, 4 Li at 1.92–2.05 Å
O ×1 at 0.0189 0.5000 0.1166; neighbours 1 Mn at 1.90 Å, 2 Co at 1.93 Å, 3 Li at 2.10–2.42 Å
O ×1 at 0.4924 0.5000 0.3640; neighbours 1 Mn at 1.75 Å, 5 Li at 2.00–2.09 Å
O ×1 at 0.0236 0.5000 0.6208; neighbours 3 Co at 1.91–1.97 Å, 3 Li at 1.98–2.10 Å
O ×1 at 0.2733 0.0000 0.7452; neighbours 3 Co at 1.91–1.93 Å, 3 Li at 1.98–2.10 Å
O ×1 at 0.5239 0.5000 0.8696; neighbours 3 Co at 1.90–1.94 Å, 3 Li at 2.08 Å
O ×1 at 0.7233 0.0000 0.2485; neighbours 2 Mn at 1.90 Å, 4 Li at 1.94–2.11 Å
O ×1 at 0.2302 0.0000 0.5074; neighbours 3 Co at 1.89–1.93 Å, 3 Li at 2.01–2.15 Å
O ×1 at 0.7300 0.0000 0.7559; neighbours 3 Co at 1.89–1.92 Å, 3 Li at 2.09–2.17 Å
O ×1 at 0.0008 0.5000 0.3859; neighbours 1 Co at 1.81 Å, 5 Li at 1.91–2.00 Å
O ×1 at 0.4794 0.5000 0.6316; neighbours 3 Co at 1.89–1.92 Å, 3 Li at 2.09–2.22 Å
O ×1 at 0.9819 0.5000 0.8791; neighbours 1 Mn at 1.92 Å, 2 Co at 1.93 Å, 3 Li at 2.10–2.17 Å
O ×1 at 0.2351 0.0000 0.0020; neighbours 2 Mn at 1.94 Å, 1 Co at 1.96 Å, 3 Li at 2.07–2.16 Å
O ×1 at 0.4754 0.5000 0.1276; neighbours 2 Co at 1.90 Å, 1 Mn at 2.05 Å, 3 Li at 2.06–2.10 Å
Volume 257.1 Å³ per formula unit, formation energy -5771 kJ/mol

### LiLu3
Space group P6_3/mmc (No. 194), 8 atoms in the conventional cell
Cell: a = 6.817 Å, c = 5.432 Å
Li ×2 at 0.3333 0.6667 0.7500; neighbours 12 Lu at 3.35–3.41 Å
Lu ×6 at 0.1675 0.3349 0.2500; neighbours 4 Li at 3.35–3.41 Å, 8 Lu at 3.36–3.42 Å
Volume 109.3 Å³ per formula unit, formation energy 80 kJ/mol
Same arrangement of atoms: CaPr3, LiAu3, DyEr3, Pd3Hg

### Pr3Lu
Space group P6_3/mmc (No. 194), 8 atoms in the conventional cell
Cell: a = 7.245 Å, c = 5.811 Å
Pr ×6 at 0.3380 0.1690 0.7500; neighbours 4 Lu at 3.56–3.62 Å, 12 Pr at 3.57–5.07 Å
Lu ×2 at 0.6667 0.3333 0.2500; neighbours 12 Pr at 3.56–3.62 Å
Volume 132.1 Å³ per formula unit, formation energy 9 kJ/mol
Same arrangement of atoms: Ac3Hg, MgLa3, Tm3Al, Zr3Pt

### LiMg6Sb
Space group Amm2 (No. 38), 16 atoms in the conventional cell
Cell: a = 5.054 Å, b = 6.373 Å, c = 10.932 Å
Li ×2 at 0.5000 0.5000 0.3334; neighbours 2 Sb at 3.09 Å, 10 Mg at 3.11–3.21 Å
Mg ×4 at 0.5000 0.2438 0.0804; neighbours 8 Mg at 3.11–3.27 Å, 2 Li at 3.12–3.21 Å, 2 Sb at 3.17 Å
Mg ×2 at 0.5000 0.5000 0.8361; neighbours 10 Mg at 3.12–3.20 Å, 2 Li at 3.19 Å
Mg ×4 at 0.0000 0.2480 0.9150; neighbours 2 Sb at 3.10–3.23 Å, 8 Mg at 3.11–3.21 Å, 2 Li at 3.11 Å
Mg ×2 at 0.0000 0.5000 0.6680; neighbours 10 Mg at 3.12–3.19 Å, 2 Sb at 3.19 Å
Sb ×2 at 0.0000 0.5000 0.1715; neighbours 2 Li at 3.09 Å, 10 Mg at 3.10–3.23 Å
Volume 176.1 Å³ per formula unit, formation energy -93 kJ/mol

### Mg2FeWO6
Space group P2_1/c (No. 14), 20 atoms in the conventional cell
Cell: a = 5.120 Å, b = 5.258 Å, c = 9.198 Å, β = 123.60 °
Mg ×4 at 0.7684 0.5458 0.2694; neighbours 6 O at 2.04–2.44 Å
Fe ×2 at 0.0000 0.0000 0.5000; neighbours 6 O at 1.98–2.22 Å
W ×2 at 0.5000 0.0000 0.0000; neighbours 6 O at 1.91–1.93 Å
O ×4 at 0.5686 0.7995 0.4085; neighbours 1 W at 1.91 Å, 2 Mg at 2.05–2.43 Å, 1 Fe at 2.15 Å
O ×4 at 0.2306 0.6756 0.5488; neighbours 1 W at 1.91 Å, 1 Fe at 1.98 Å, 2 Mg at 2.04–2.44 Å
O ×4 at 0.8574 0.9112 0.2291; neighbours 1 W at 1.93 Å, 2 Mg at 2.04–2.06 Å, 1 Fe at 2.22 Å
Volume 103.1 Å³ per formula unit, formation energy -2326 kJ/mol

### MgCuNdW2O8
Space group P1 (No. 1), 13 atoms in the conventional cell
Cell: a = 5.027 Å, b = 6.096 Å, c = 6.125 Å, α = 103.07 °, β = 93.15 °, γ = 114.20 °
Nd ×1 at 0.3808 0.9428 0.2840; neighbours 7 O at 2.30–3.29 Å
Mg ×1 at 0.0866 0.3528 0.1541; neighbours 6 O at 1.97–2.23 Å
Cu ×1 at 0.8703 0.8846 0.7445; neighbours 2 O at 1.88–1.93 Å
W ×1 at 0.1572 0.4064 0.6472; neighbours 6 O at 1.79–2.10 Å, 1 W at 2.67 Å
W ×1 at 0.6118 0.4162 0.9017; neighbours 6 O at 1.89–2.12 Å, 1 W at 2.67 Å
O ×1 at 0.8869 0.1651 0.3663; neighbours 1 Mg at 1.97 Å, 1 W at 1.98 Å, 2 Nd at 2.30–3.29 Å
O ×1 at 0.3505 0.6128 0.4832; neighbours 1 W at 1.79 Å, 1 Mg at 2.21 Å, 1 Nd at 2.54 Å
O ×1 at 0.8594 0.2050 0.8337; neighbours 1 Cu at 1.93 Å, 1 Mg at 2.02 Å, 2 W at 2.09–2.12 Å
O ×1 at 0.3861 0.6144 0.9772; neighbours 2 W at 1.97–2.10 Å, 1 Mg at 2.23 Å, 1 Nd at 2.43 Å
O ×1 at 0.3739 0.1970 0.0606; neighbours 1 W at 1.89 Å, 1 Mg at 2.07 Å, 1 Nd at 2.30 Å
O ×1 at 0.9142 0.6094 0.1606; neighbours 1 W at 1.91 Å, 1 Mg at 2.07 Å, 1 Nd at 2.33 Å
O ×1 at 0.3192 0.1620 0.6209; neighbours 2 W at 1.95–2.04 Å, 1 Nd at 2.30 Å
O ×1 at 0.8716 0.5701 0.7059; neighbours 1 Cu at 1.88 Å, 2 W at 1.92–2.06 Å
Volume 164.5 Å³ per formula unit, formation energy -2960 kJ/mol

### PbH12N3Cl5
Space group Pnma (No. 62), 84 atoms in the conventional cell
Cell: a = 8.100 Å, b = 15.822 Å, c = 8.511 Å
H ×4 at 0.4517 0.7500 0.7277; neighbours 1 N at 1.02 Å
H ×8 at 0.2017 0.9429 0.6512; neighbours 1 N at 1.03 Å
H ×8 at 0.3255 0.4230 0.9605; neighbours 1 N at 1.03 Å
H ×4 at 0.0366 0.7500 0.5936; neighbours 1 N at 1.02 Å
H ×8 at 0.2291 0.9875 0.0144; neighbours 1 N at 1.03 Å
H ×8 at 0.3637 0.9190 0.5396; neighbours 1 N at 1.03 Å
H ×8 at 0.3590 0.8027 0.8722; neighbours 1 N at 1.03 Å
Pb ×4 at 0.1045 0.7500 0.1680; neighbours 8 Cl at 2.71–3.43 Å
N ×8 at 0.2523 0.9500 0.5413; neighbours 4 H at 1.03 Å
N ×4 at 0.4275 0.7500 0.8455; neighbours 4 H at 1.02 Å
Cl ×8 at 0.0519 0.3765 0.6765; neighbours 2 Pb at 2.71–3.43 Å
Cl ×4 at 0.2852 0.7500 0.4777; neighbours 2 Pb at 2.87–3.02 Å
Cl ×8 at 0.1228 0.8803 0.8782; neighbours 1 Pb at 3.22 Å
Volume 272.7 Å³ per formula unit, formation energy -1479 kJ/mol

* * *

Relaxed crystal structures (±0.07 eV per atom)

LiDy2Nb2O8
Space group C2 (No. 5), 26 atoms in the conventional cell
Cell: a = 6.679 Å, b = 10.401 Å, c = 6.077 Å, β = 122.88 °
Li ×2 at 0.0000 0.6346 0.5000; neighbours 4 O at 1.91–1.94 Å
Dy ×2 at 0.5000 0.8581 0.5000; neighbours 8 O at 2.27–2.57 Å
Dy ×2 at 0.0000 0.6313 0.0000; neighbours 8 O at 2.27–2.66 Å
Nb ×2 at 0.5000 0.6218 0.0000; neighbours 4 O at 1.84 Å
Nb ×2 at 0.0000 0.8933 0.5000; neighbours 4 O at 1.87–1.95 Å
O ×4 at 0.6122 0.7214 0.8385; neighbours 1 Nb at 1.84 Å, 2 Dy at 2.27–2.41 Å
O ×4 at 0.2238 0.5294 0.7886; neighbours 1 Nb at 1.85 Å, 1 Li at 1.91 Å, 2 Dy at 2.37–2.66 Å
O ×4 at 0.7119 0.9841 0.3207; neighbours 1 Nb at 1.87 Å, 2 Dy at 2.27–2.57 Å
O ×4 at 0.1160 0.7632 0.3651; neighbours 1 Li at 1.94 Å, 1 Nb at 1.95 Å, 2 Dy at 2.35–2.44 Å
Volume 177.3 Å³ per formula unit, formation energy −39.82 eV per formula unit

U5Ge3
Space group P6_3/mcm (No. 193), 16 atoms in the conventional cell
Cell: a = 8.531 Å, c = 5.688 Å
U ×6 at 0.2481 0.2481 0.7500; neighbours 5 Ge at 2.92–3.09 Å, 10 U at 3.55–3.67 Å
U ×4 at 0.6667 0.3333 0.5000; neighbours 8 U at 2.84–3.56 Å, 6 Ge at 2.99 Å
Ge ×6 at 0.0000 0.6101 0.2500; neighbours 9 U at 2.92–3.09 Å
Volume 179.2 Å³ per formula unit, formation energy −2.56 eV per formula unit